Reaction energies between solids at 0 K (computed)

2 AgCl + CaTe = Ag2Te + CaCl2   -2.21 ± 0.18 eV
Na2O + BaCl2 = 2 NaCl + BaO   -1.03 ± 0.1 eV
2 Y2Se3 + 3 ZrTe2 = 2 Y2Te3 + 3 ZrSe2   0.69 ± 0.6 eV
3 ZnTe + 2 GaCl3 = 3 ZnCl2 + Ga2Te3   -0.64 ± 0.4 eV
3 Na2Te + Ga2S3 = 3 Na2S + Ga2Te3   0.73 ± 0.4 eV
Al2Se3 + Gd2O3 = Al2O3 + Gd2Se3   -3.95 ± 0.3 eV
2 CdO + HfS2 = 2 CdS + HfO2   -4.17 ± 0.16 eV
CaS + BaF2 = CaF2 + BaS   -0.18 ± 0.11 eV


Li2Te + CdSe -> Li2Se + CdTe   -0.31 ± 0.15 eV
2 NaBr + Cs2Se -> Na2Se + 2 CsBr   -0.86 ± 0.2 eV
3 SrS + Nd2Se3 -> 3 SrSe + Nd2S3   -0.45 ± 0.3 eV
3 LiI + YCl3 -> 3 LiCl + YI3   -0.28 ± 0.07 eV


3 CaO + 2 ScBr3 -> 3 CaBr2 + Sc2O3   −6.32 ± 0.2 eV
2 BeTe + ZrCl4 -> 2 BeCl2 + ZrTe2   −0.98 ± 0.3 eV
3 BaS + Al2Te3 -> 3 BaTe + Al2S3   −1.68 ± 0.3 eV


BeF2 + CaO ⟶ BeO + CaF2   -1.79 ± 0.08 eV
4 LiF + ZrI4 ⟶ 4 LiI + ZrF4   -0.31 ± 0.09 eV
2 Y2O3 + 3 HfBr4 ⟶ 4 YBr3 + 3 HfO2   -7.55 ± 0.4 eV
4 LuCl3 + 3 HfF4 ⟶ 4 LuF3 + 3 HfCl4   -1.10 ± 0.2 eV
3 CaI2 + Y2Te3 ⟶ 3 CaTe + 2 YI3   0.67 ± 0.4 eV
6 KBr + Zn3N2 ⟶ 2 K3N + 3 ZnBr2   18.19 ± 0.6 eV